Crystal structures (calculated, machine-learned potential, ±0.03 eV per atom)

### ZnCdS2
Space group P3m1 (No. 156), 4 atoms in the conventional cell
Cell: a = 3.956 Å, c = 6.532 Å
Zn ×1 at 0.0000 0.0000 0.9991
Cd ×1 at 0.3333 0.6667 0.5058
S ×1 at 0.3333 0.6667 0.8909
S ×1 at 0.0000 0.0000 0.3562
Volume 88.5 Å³ per formula unit, formation energy -3.58 eV per formula unit

### ZnCdS2
Space group P-4m2 (No. 115), 4 atoms in the conventional cell
Cell: a = 3.947 Å, c = 5.662 Å
Zn ×1 at 0.5000 0.5000 0.5000
Cd ×1 at 0.0000 0.0000 0.0000
S ×2 at 0.0000 0.5000 0.2733
Volume 88.2 Å³ per formula unit, formation energy -3.63 eV per formula unit

### Zn3CdS4
Space group P-43m (No. 215), 8 atoms in the conventional cell
Cell: a = 5.503 Å
Zn ×3 at 0.0000 0.5000 0.5000
Cd ×1 at 0.0000 0.0000 0.0000
S ×4 at 0.2614 0.2614 0.2614
Volume 166.7 Å³ per formula unit, formation energy -7.77 eV per formula unit

### Zn4CdS5
Space group R-3m (No. 166), 30 atoms in the conventional cell
Cell: a = 3.620 Å, c = 44.566 Å
Zn ×6 at 0.0000 0.0000 0.4024
Zn ×6 at 0.3333 0.6667 0.4675
Cd ×3 at 0.3333 0.6667 0.6667
S ×6 at 0.6667 0.3333 0.6294
S ×6 at 0.3333 0.6667 0.5650
S ×3 at 0.0000 0.0000 0.5000
Volume 168.6 Å³ per formula unit, formation energy -7.55 eV per formula unit